# Median bond lengths in relaxed crystals (calculated)

| bond | neighbours | average length, median (Å) | average length, middle 80% (Å) | crystals | example |
| --- | --- | --- | --- | --- | --- |
| Ge–Cl | 3 | 2.34 | 2.30–2.37 | 10 | InGeCl3 |